Relaxed crystal structures (computed, machine-learned potential, ±0.03 eV/atom)

Na2CaC2O6
Space group P1 (No. 1), 22 atoms in the conventional cell
Cell: a = 5.015 Å, b = 5.058 Å, c = 11.885 Å, α = 82.78 °, β = 82.07 °, γ = 60.46 °
Na ×1 at 0.2838 0.3963 0.3278; neighbours 7 O at 2.19–2.92 Å
Na ×1 at 0.6935 0.6501 0.8343; neighbours 7 O at 2.20–2.90 Å
Na ×1 at 0.3009 0.3639 0.6564; neighbours 7 O at 2.22–3.01 Å
Na ×1 at 0.6622 0.6484 0.1496; neighbours 7 O at 2.31–2.86 Å
Ca ×1 at 0.0523 0.9434 0.9818; neighbours 9 O at 2.30–2.67 Å
Ca ×1 at 0.9331 0.0827 0.4795; neighbours 9 O at 2.35–2.65 Å
C ×1 at 0.3836 0.2700 0.9989; neighbours 3 O at 1.27–1.30 Å
C ×1 at 0.5984 0.7500 0.4926; neighbours 3 O at 1.27 Å
C ×1 at 0.0188 0.0062 0.2484; neighbours 3 O at 1.28 Å
C ×1 at 0.0146 0.9589 0.7497; neighbours 3 O at 1.28 Å
O ×1 at 0.0925 0.3935 0.0188; neighbours 1 C at 1.27 Å, 2 Na at 2.36–2.90 Å, 2 Ca at 2.48–2.67 Å
O ×1 at 0.5386 0.9837 0.9776; neighbours 1 C at 1.30 Å, 2 Na at 2.33–2.43 Å, 2 Ca at 2.49–2.54 Å
O ×1 at 0.8897 0.6250 0.4641; neighbours 1 C at 1.29 Å, 2 Na at 2.28–3.01 Å, 2 Ca at 2.46–2.63 Å
O ×1 at 0.5288 0.4182 0.9995; neighbours 1 C at 1.28 Å, 2 Na at 2.42–2.57 Å, 2 Ca at 2.54–2.56 Å
O ×1 at 0.4416 0.0398 0.5019; neighbours 1 C at 1.29 Å, 2 Na at 2.41–2.50 Å, 2 Ca at 2.50–2.55 Å
O ×1 at 0.4660 0.5869 0.5119; neighbours 1 C at 1.27 Å, 2 Na at 2.22–2.92 Å, 2 Ca at 2.50–2.65 Å
O ×1 at 0.2682 0.9298 0.2928; neighbours 1 C at 1.28 Å, 3 Na at 2.39–2.64 Å, 1 Ca at 2.54 Å
O ×1 at 0.7742 0.2429 0.2827; neighbours 1 C at 1.28 Å, 2 Na at 2.19–2.31 Å, 1 Ca at 2.48 Å
O ×1 at 0.8409 0.9802 0.6755; neighbours 1 C at 1.28 Å, 1 Ca at 2.35 Å, 3 Na at 2.46–2.83 Å
O ×1 at 0.0175 0.8392 0.1756; neighbours 1 C at 1.29 Å, 1 Ca at 2.30 Å, 3 Na at 2.47–2.86 Å
O ×1 at 0.1817 0.6991 0.8013; neighbours 1 C at 1.29 Å, 3 Na at 2.38–2.55 Å, 1 Ca at 2.46 Å
O ×1 at 0.0194 0.1915 0.7793; neighbours 1 C at 1.28 Å, 2 Na at 2.20–2.28 Å, 1 Ca at 2.56 Å
Volume 129.6 Å³ per formula unit, formation energy -2.214 eV/atom

Na2CaC2O6
Space group Pbca (No. 61), 88 atoms in the conventional cell
Cell: a = 8.678 Å, b = 12.039 Å, c = 9.979 Å
Na ×8 at 0.5558 0.4208 0.8926; neighbours 8 O at 2.29–2.97 Å
Na ×8 at 0.5586 0.3878 0.3510; neighbours 6 O at 2.29–2.67 Å
Ca ×8 at 0.6994 0.2773 0.6207; neighbours 9 O at 2.31–2.64 Å
C ×8 at 0.8668 0.2805 0.8726; neighbours 3 O at 1.28 Å
C ×8 at 0.2447 0.4950 0.3891; neighbours 3 O at 1.28–1.29 Å
O ×8 at 0.4422 0.2873 0.5176; neighbours 1 C at 1.28 Å, 2 Na at 2.29–2.97 Å, 2 Ca at 2.46–2.64 Å
O ×8 at 0.4371 0.2812 0.7407; neighbours 1 C at 1.29 Å, 2 Ca at 2.48–2.57 Å, 2 Na at 2.49–2.54 Å
O ×8 at 0.7193 0.2717 0.8748; neighbours 1 C at 1.28 Å, 2 Na at 2.29–2.39 Å, 2 Ca at 2.53 Å
O ×8 at 0.6380 0.4789 0.6815; neighbours 1 C at 1.28 Å, 2 Na at 2.33–2.36 Å, 1 Ca at 2.56 Å
O ×8 at 0.1578 0.4118 0.3609; neighbours 1 C at 1.29 Å, 3 Na at 2.30–2.76 Å, 1 Ca at 2.31 Å
O ×8 at 0.2927 0.4423 0.9891; neighbours 1 C at 1.29 Å, 1 Ca at 2.41 Å, 3 Na at 2.42–2.67 Å
Volume 130.3 Å³ per formula unit, formation energy -2.225 eV/atom

Na3CaCPO7
Space group P2_1/m (No. 11), 26 atoms in the conventional cell
Cell: a = 5.157 Å, b = 6.921 Å, c = 9.166 Å, β = 90.08 °
Na ×2 at 0.0000 0.0000 0.0000; neighbours 6 O at 2.34–2.37 Å
Na ×2 at 0.5482 0.7500 0.1656; neighbours 5 O at 2.28–2.46 Å
Na ×2 at 0.5000 0.0000 0.5000; neighbours 6 O at 2.34–2.66 Å
Ca ×2 at 0.9973 0.2500 0.2892; neighbours 7 O at 2.25–2.65 Å
P ×2 at 0.0087 0.7500 0.3376; neighbours 4 O at 1.53–1.54 Å
C ×2 at 0.5000 0.2500 0.1397; neighbours 3 O at 1.28 Å
O ×2 at 0.7066 0.2500 0.0616; neighbours 1 C at 1.28 Å, 3 Na at 2.37–2.46 Å, 1 Ca at 2.57 Å
O ×2 at 0.2759 0.2500 0.0762; neighbours 1 C at 1.29 Å, 3 Na at 2.35–2.40 Å, 1 Ca at 2.43 Å
O ×4 at 0.9326 0.5714 0.2461; neighbours 1 P at 1.54 Å, 1 Ca at 2.28 Å, 2 Na at 2.34–2.45 Å
O ×2 at 0.5117 0.2500 0.2793; neighbours 1 C at 1.28 Å, 2 Ca at 2.51–2.65 Å, 2 Na at 2.66 Å
O ×2 at 0.2995 0.7500 0.3708; neighbours 1 P at 1.53 Å, 3 Na at 2.28–2.34 Å
O ×2 at 0.8526 0.7500 0.4804; neighbours 1 P at 1.54 Å, 1 Ca at 2.25 Å, 2 Na at 2.52 Å
Volume 163.6 Å³ per formula unit, formation energy -2.513 eV/atom

Na3CaCPO7
Space group P2_1/m (No. 11), 26 atoms in the conventional cell
Cell: a = 5.067 Å, b = 6.985 Å, c = 9.131 Å, β = 90.46 °
Na ×2 at 0.7386 0.2500 0.4168; neighbours 6 O at 2.37–2.60 Å
Na ×4 at 0.2596 0.0029 0.2496; neighbours 7 O at 2.32–2.90 Å
Ca ×2 at 0.7328 0.7500 0.1323; neighbours 7 O at 2.26–2.83 Å
P ×2 at 0.8097 0.2500 0.0963; neighbours 4 O at 1.54 Å
C ×2 at 0.7604 0.7500 0.4390; neighbours 3 O at 1.28 Å
O ×2 at 0.2263 0.2500 0.4207; neighbours 1 C at 1.28 Å, 4 Na at 2.33–2.60 Å
O ×2 at 0.5337 0.7500 0.3740; neighbours 1 C at 1.29 Å, 3 Na at 2.37–2.51 Å, 1 Ca at 2.43 Å
O ×2 at 0.9729 0.7500 0.3626; neighbours 1 C at 1.29 Å, 1 Ca at 2.42 Å, 3 Na at 2.48–2.51 Å
O ×4 at 0.7097 0.0726 0.1786; neighbours 1 P at 1.54 Å, 1 Ca at 2.30 Å, 3 Na at 2.43–2.90 Å
O ×2 at 0.1134 0.2500 0.0992; neighbours 1 P at 1.54 Å, 1 Ca at 2.26 Å, 2 Na at 2.32 Å
O ×2 at 0.2774 0.7500 0.0666; neighbours 1 P at 1.55 Å, 2 Ca at 2.38–2.83 Å, 2 Na at 2.43 Å
Volume 161.6 Å³ per formula unit, formation energy -2.520 eV/atom